## Relaxed crystal structures (calculated, ±5 kJ/mol per atom)

### Li2ErTl
Space group Fm-3m (No. 225), 16 atoms in the conventional cell
Cell: a = 6.724 Å
Li ×8 at 0.2500 0.7500 0.2500; neighbours 4 Tl at 2.91 Å, 4 Er at 2.91 Å
Er ×4 at 0.5000 0.0000 0.0000; neighbours 8 Li at 2.91 Å, 6 Tl at 3.36 Å
Tl ×4 at 0.0000 0.0000 0.0000; neighbours 8 Li at 2.91 Å, 6 Er at 3.36 Å
Volume 76.0 Å³ per formula unit, formation energy -115 kJ/mol
Same arrangement of atoms: YbAcCd2, CsRb2K, Mg2AcCe

---

### LiErTl2
Space group Fm-3m (No. 225), 16 atoms in the conventional cell
Cell: a = 7.194 Å
Li ×4 at 0.0000 0.0000 0.0000; neighbours 8 Tl at 3.12 Å, 6 Er at 3.60 Å
Er ×4 at 0.0000 0.5000 0.0000; neighbours 8 Tl at 3.12 Å, 6 Li at 3.60 Å
Tl ×8 at 0.2500 0.2500 0.2500; neighbours 4 Er at 3.12 Å, 4 Li at 3.12 Å, 6 Tl at 3.60 Å
Volume 93.1 Å³ per formula unit, formation energy -151 kJ/mol
Same arrangement of atoms: CrCo2As, Sc2RuPd, MnIr2Ga, NaPdCd2

---

### Er3Lu
Space group P6_3/mmc (No. 194), 8 atoms in the conventional cell
Cell: a = 7.044 Å, c = 5.571 Å
Er ×6 at 0.8331 0.1669 0.7500; neighbours 4 Lu at 3.45–3.52 Å, 8 Er at 3.45–3.53 Å
Lu ×2 at 0.6667 0.3333 0.2500; neighbours 12 Er at 3.45–3.52 Å
Volume 119.7 Å³ per formula unit, formation energy 2 kJ/mol
Same arrangement of atoms: Ho3Sc, FeCu3, Rh3Tl, SrAc3

---

### ErLuO3
Space group Pnma (No. 62), 20 atoms in the conventional cell
Cell: a = 5.819 Å, b = 8.247 Å, c = 5.536 Å
Er ×4 at 0.0573 0.2500 0.4772; neighbours 8 O at 2.21–3.06 Å
Lu ×4 at 0.0000 0.0000 0.0000; neighbours 6 O at 2.16–2.27 Å
O ×4 at 0.0784 0.7500 0.1496; neighbours 2 Er at 2.21–2.32 Å, 2 Lu at 2.27 Å
O ×8 at 0.1911 0.5805 0.6873; neighbours 2 Lu at 2.16–2.18 Å, 3 Er at 2.21–3.06 Å
Volume 66.4 Å³ per formula unit, formation energy -1870 kJ/mol